# Crystal structures (calculated, from a machine-learned potential, ±0.05 eV per atom)

### MgCd2Co4O8
Space group P-1 (No. 2), 15 atoms in the conventional cell
Cell: a = 5.500 Å, b = 5.724 Å, c = 5.971 Å, α = 61.69 °, β = 77.63 °, γ = 84.18 °
Mg ×1 at 0.5000 0.5000 0.0000
Cd ×2 at 0.0161 0.6742 0.7151
Co ×1 at 0.5000 0.0000 0.5000
Co ×1 at 0.0000 0.0000 0.0000
Co ×1 at 0.5000 0.5000 0.5000
Co ×1 at 0.5000 0.0000 0.0000
O ×2 at 0.7130 0.1549 0.1536
O ×2 at 0.3332 0.3346 0.3786
O ×2 at 0.3159 0.8273 0.3772
O ×2 at 0.7610 0.6927 0.0834
Volume 161.7 Å³ per formula unit, formation energy -20.88 eV per formula unit

### MgCd2Co4O8
Space group Cm (No. 8), 30 atoms in the conventional cell
Cell: a = 12.686 Å, b = 5.845 Å, c = 5.864 Å, β = 117.33 °
Mg ×2 at 0.9992 0.5000 0.4817
Cd ×2 at 0.5001 0.5000 0.0109
Cd ×2 at 0.7489 0.0000 0.2385
Co ×4 at 0.6846 0.2482 0.6828
Co ×2 at 0.8231 0.5000 0.5755
Co ×2 at 0.8083 0.5000 0.0715
O ×4 at 0.8513 0.2707 0.8610
O ×2 at 0.6259 0.0000 0.8317
O ×2 at 0.6420 0.5000 0.8726
O ×4 at 0.8695 0.7151 0.3704
O ×2 at 0.6462 0.5000 0.4252
O ×2 at 0.6332 0.0000 0.4141
Volume 193.1 Å³ per formula unit, formation energy -17.31 eV per formula unit

### MgCd2Co2O6
Space group R-3 (No. 148), 33 atoms in the conventional cell
Cell: a = 4.991 Å, c = 16.067 Å
Mg ×3 at 0.6667 0.3333 0.8333
Cd ×6 at 0.6667 0.3333 0.9994
Co ×6 at 0.0000 0.0000 0.8388
O ×18 at 0.0201 0.6758 0.8990
Volume 115.5 Å³ per formula unit, formation energy -16.50 eV per formula unit

### Mg14CdCoO16
Space group Pmmm (No. 47), 32 atoms in the conventional cell
Cell: a = 4.239 Å, b = 8.458 Å, c = 8.471 Å
Mg ×1 at 0.5000 0.0000 0.5000
Mg ×1 at 0.5000 0.5000 0.5000
Mg ×2 at 0.0000 0.7551 0.0000
Mg ×2 at 0.0000 0.7507 0.5000
Mg ×2 at 0.0000 0.0000 0.7497
Mg ×2 at 0.0000 0.5000 0.7449
Mg ×4 at 0.5000 0.7528 0.7471
Cd ×1 at 0.5000 0.5000 0.0000
Co ×1 at 0.5000 0.0000 0.0000
O ×2 at 0.5000 0.0000 0.7439
O ×2 at 0.5000 0.5000 0.7357
O ×4 at 0.0000 0.7497 0.7510
O ×1 at 0.0000 0.0000 0.0000
O ×1 at 0.0000 0.5000 0.0000
O ×1 at 0.0000 0.0000 0.5000
O ×1 at 0.0000 0.5000 0.5000
O ×2 at 0.5000 0.7628 0.0000
O ×2 at 0.5000 0.7518 0.5000
Volume 303.7 Å³ per formula unit, formation energy -91.67 eV per formula unit

### Mg6CdCoO8
Space group P4/mmm (No. 123), 16 atoms in the conventional cell
Cell: a = 4.294 Å, c = 8.541 Å
Mg ×1 at 0.5000 0.5000 0.0000
Mg ×1 at 0.5000 0.5000 0.5000
Mg ×4 at 0.5000 0.0000 0.7560
Cd ×1 at 0.0000 0.0000 0.5000
Co ×1 at 0.0000 0.0000 0.0000
O ×2 at 0.0000 0.0000 0.7640
O ×2 at 0.5000 0.5000 0.7499
O ×2 at 0.5000 0.0000 0.0000
O ×2 at 0.5000 0.0000 0.5000
Volume 157.5 Å³ per formula unit, formation energy -41.55 eV per formula unit
Same arrangement of atoms: CaMg6VO8, Mg6ZnTiO8, LiMg6BiO8, Mg6CoTiO8

### Mg14CdCoO16
Space group P4/mmm (No. 123), 32 atoms in the conventional cell
Cell: a = 8.462 Å, c = 4.238 Å
Mg ×2 at 0.5000 0.0000 0.0000
Mg ×4 at 0.5000 0.7495 0.5000
Mg ×4 at 0.0000 0.7448 0.5000
Mg ×4 at 0.7475 0.7475 0.0000
Cd ×1 at 0.0000 0.0000 0.0000
Co ×1 at 0.5000 0.5000 0.0000
O ×4 at 0.7504 0.5000 0.0000
O ×4 at 0.7357 0.0000 0.0000
O ×4 at 0.7501 0.7501 0.5000
O ×1 at 0.5000 0.5000 0.5000
O ×2 at 0.5000 0.0000 0.5000
O ×1 at 0.0000 0.0000 0.5000
Volume 303.5 Å³ per formula unit, formation energy -91.68 eV per formula unit
Same arrangement of atoms: NaMg14WO16, Mg14CdVO16, LiMg14CeO16, Mg14CuFeO16

### MgCd2Co2O6
Space group R-3 (No. 148), 33 atoms in the conventional cell
Cell: a = 5.179 Å, c = 14.652 Å
Mg ×3 at 0.6667 0.3333 0.3333
Cd ×6 at 0.3333 0.6667 0.0453
Co ×6 at 0.0000 0.0000 0.1712
O ×18 at 0.9453 0.6732 0.0908
Volume 113.4 Å³ per formula unit, formation energy -16.76 eV per formula unit
Same arrangement of atoms: MgYb2Ti2O6, Ag2MgCo2O6, MgMn2Al2O6

### CdCo3N
Space group Pm-3m (No. 221), 5 atoms in the conventional cell
Cell: a = 3.832 Å
Cd ×1 at 0.0000 0.0000 0.0000
Co ×3 at 0.5000 0.5000 0.0000
N ×1 at 0.5000 0.5000 0.5000
Volume 56.2 Å³ per formula unit, formation energy -0.04 eV per formula unit
Same arrangement of atoms: Ho3AlN, Dy3InN, PbNd3N, Mn3SnN